# Crystal structures (calculated, machine-learned potential, ±1.2 kcal/mol per atom)

Zr3Mn8Al
Space group P3m1 (No. 156), 12 atoms in the conventional cell
Cell: a = 4.926 Å, c = 8.128 Å
Zr ×1; neighbours 12 Mn at 2.83–2.90 Å, 3 Al at 3.01 Å, 1 Zr at 3.07 Å
Zr ×1; neighbours 12 Mn at 2.89–2.93 Å, 4 Zr at 3.05–3.07 Å
Zr ×1; neighbours 12 Mn at 2.87–2.99 Å, 1 Al at 2.97 Å, 3 Zr at 3.05 Å
Mn ×1; neighbours 6 Mn at 2.46–2.50 Å, 3 Zr at 2.89 Å, 3 Al at 2.89 Å
Mn ×1; neighbours 6 Mn at 2.51–2.55 Å, 6 Zr at 2.89–2.91 Å
Mn ×3; neighbours 6 Mn at 2.41–2.55 Å, 4 Zr at 2.83–2.93 Å, 2 Al at 2.88 Å
Mn ×3; neighbours 6 Mn at 2.38–2.55 Å, 1 Al at 2.85 Å, 5 Zr at 2.90–2.99 Å
Al ×1; neighbours 12 Mn at 2.85–2.89 Å, 4 Zr at 2.97–3.01 Å
Volume 170.8 Å³ per formula unit, formation energy −58 kcal/mol

---

LiMnBO3
Space group P2_1/c (No. 14), 96 atoms in the conventional cell
Cell: a = 10.359 Å, b = 8.937 Å, c = 10.284 Å, β = 91.83 °
Li ×4; neighbours 4 O at 1.86–2.00 Å
Li ×4; neighbours 4 O at 1.91–2.02 Å
Li ×4; neighbours 4 O at 1.86–2.00 Å
Li ×4; neighbours 4 O at 1.93–2.03 Å
Mn ×4; neighbours 5 O at 2.05–2.30 Å
Mn ×4; neighbours 5 O at 2.06–2.27 Å
Mn ×4; neighbours 5 O at 2.06–2.23 Å
Mn ×4; neighbours 5 O at 2.06–2.27 Å
B ×4; neighbours 3 O at 1.37–1.39 Å
B ×4; neighbours 3 O at 1.37–1.39 Å
B ×4; neighbours 3 O at 1.37 Å
B ×4; neighbours 3 O at 1.37–1.39 Å
O ×4; neighbours 1 B at 1.39 Å, 1 Li at 1.98 Å, 2 Mn at 2.09–2.18 Å
O ×4; neighbours 1 B at 1.37 Å, 2 Li at 1.92–2.00 Å, 1 Mn at 2.05 Å
O ×4; neighbours 1 B at 1.38 Å, 1 Li at 1.90 Å, 2 Mn at 2.08–2.30 Å
O ×4; neighbours 1 B at 1.39 Å, 1 Li at 1.98 Å, 2 Mn at 2.09–2.21 Å
O ×4; neighbours 1 B at 1.37 Å, 2 Li at 1.86–2.02 Å, 1 Mn at 2.06 Å
O ×4; neighbours 1 B at 1.39 Å, 1 Li at 1.92 Å, 2 Mn at 2.08–2.27 Å
O ×4; neighbours 1 B at 1.39 Å, 1 Li at 1.91 Å, 2 Mn at 2.11–2.19 Å
O ×4; neighbours 1 B at 1.37 Å, 2 Li at 1.93–2.00 Å, 1 Mn at 2.06 Å
O ×4; neighbours 1 B at 1.38 Å, 1 Li at 1.96 Å, 2 Mn at 2.07–2.23 Å
O ×4; neighbours 1 B at 1.38 Å, 1 Li at 1.95 Å, 2 Mn at 2.06–2.27 Å
O ×4; neighbours 1 B at 1.37 Å, 2 Li at 1.86–2.03 Å, 1 Mn at 2.07 Å
O ×4; neighbours 1 B at 1.39 Å, 1 Li at 1.93 Å, 2 Mn at 2.11–2.18 Å
Volume 59.5 Å³ per formula unit, formation energy −344 kcal/mol

---

Sm3Au
Space group P2_1/m (No. 11), 8 atoms in the conventional cell
Cell: a = 6.986 Å, b = 5.193 Å, c = 6.998 Å, β = 119.89 °
Sm ×2; neighbours 4 Au at 2.94–4.07 Å, 10 Sm at 3.41–3.95 Å
Sm ×2; neighbours 4 Au at 2.94–4.06 Å, 10 Sm at 3.41–3.95 Å
Sm ×2; neighbours 4 Au at 2.94–4.05 Å, 10 Sm at 3.41–3.94 Å
Au ×2; neighbours 12 Sm at 2.94–4.07 Å
Volume 110.1 Å³ per formula unit, formation energy −35 kcal/mol

---

TbDy3Al8
Space group R3m (No. 160), 36 atoms in the conventional cell
Cell: a = 5.528 Å, c = 27.081 Å
Tb ×3; neighbours 12 Al at 3.24 Å, 4 Dy at 3.39 Å
Dy ×3; neighbours 12 Al at 3.24 Å, 4 Dy at 3.38 Å
Dy ×3; neighbours 12 Al at 3.24 Å, 3 Dy at 3.38 Å, 1 Tb at 3.39 Å
Dy ×3; neighbours 12 Al at 3.24 Å, 1 Dy at 3.38 Å, 3 Tb at 3.39 Å
Al ×3; neighbours 6 Al at 2.77 Å, 3 Tb at 3.24 Å, 3 Dy at 3.24 Å
Al ×3; neighbours 6 Al at 2.76 Å, 6 Dy at 3.24 Å
Al ×9; neighbours 6 Al at 2.76 Å, 4 Dy at 3.24 Å, 2 Tb at 3.24 Å
Al ×9; neighbours 6 Al at 2.76 Å, 5 Dy at 3.24 Å, 1 Tb at 3.24 Å
Volume 238.9 Å³ per formula unit, formation energy −160 kcal/mol